Relaxed crystal structure (calculated, ±3 kJ/mol per atom)

NaCu3VSe4
Space group P-43m (No. 215), 9 atoms in the conventional cell
Cell: a = 5.829 Å
Na ×1 at 0.5000 0.5000 0.5000; neighbours 4 Se at 2.71 Å
V ×1 at 0.0000 0.0000 0.0000; neighbours 4 Se at 2.34 Å
Cu ×3 at 0.0000 0.5000 0.0000; neighbours 4 Se at 2.47 Å
Se ×4 at 0.2316 0.2316 0.2316; neighbours 1 V at 2.34 Å, 3 Cu at 2.47 Å, 1 Na at 2.71 Å
Volume 198.1 Å³ per formula unit, formation energy -525 kJ/mol
Same arrangement of atoms: ZnCu3GaSe4, TlCaCu3Se4, ZnCoCu3Se4, CdCu3ScSe4

---

Relaxed crystal structure (±0.03 eV per atom)

### NaCu3ZrSe4
Space group P-43m (No. 215), 9 atoms in the conventional cell
Cell: a = 5.960 Å
Na ×1 at 0.0000 0.0000 0.0000; neighbours 4 Se at 2.68 Å
Zr ×1 at 0.5000 0.5000 0.5000; neighbours 4 Se at 2.48 Å
Cu ×3 at 0.5000 0.0000 0.5000; neighbours 4 Se at 2.55 Å
Se ×4 at 0.7403 0.7403 0.7403; neighbours 1 Zr at 2.48 Å, 3 Cu at 2.55 Å, 1 Na at 2.68 Å
Volume 211.7 Å³ per formula unit, formation energy -7.51 eV per formula unit